# Crystal structures (calculated, ±5 kJ/mol per atom)

### CuH6C2As2IO2
Space group C2/c (No. 15), 224 atoms in the conventional cell
Cell: a = 24.792 Å, b = 7.894 Å, c = 17.727 Å, β = 109.53 °
Cu ×8 at 0.6304 0.1599 0.9335
Cu ×8 at 0.7150 0.3546 0.9297
As ×8 at 0.6543 0.8711 0.9442
As ×8 at 0.7599 0.8743 0.1016
As ×8 at 0.5362 0.2041 0.9316
As ×8 at 0.9319 0.4542 0.8989
H ×8 at 0.5663 0.7307 0.9501
H ×8 at 0.5723 0.7102 0.8532
H ×8 at 0.6148 0.5772 0.9330
H ×8 at 0.7311 0.7169 0.2032
H ×8 at 0.7848 0.8719 0.2495
H ×8 at 0.7123 0.9354 0.2022
H ×8 at 0.5042 0.5055 0.9312
H ×8 at 0.9830 0.9210 0.8321
H ×8 at 0.9446 0.8643 0.8972
H ×8 at 0.8912 0.1878 0.8241
H ×8 at 0.8876 0.3585 0.7566
H ×8 at 0.9544 0.2533 0.8049
C ×8 at 0.5953 0.7017 0.9173
C ×8 at 0.7454 0.8463 0.2003
C ×8 at 0.9866 0.8959 0.8939
C ×8 at 0.9142 0.2951 0.8109
I ×8 at 0.6926 0.3221 0.0646
I ×8 at 0.6313 0.2805 0.7972
O ×8 at 0.6945 0.7816 0.0382
O ×8 at 0.8043 0.6909 0.1156
O ×8 at 0.9926 0.5373 0.8773
O ×8 at 0.9742 0.3059 0.9739
Volume 204.4 Å³ per formula unit, formation energy -607 kJ/mol

### Li3CuCAsO7
Space group P2_1/m (No. 11), 26 atoms in the conventional cell
Cell: a = 5.097 Å, b = 6.246 Å, c = 8.553 Å, β = 101.28 °
Li ×2 at 0.3481 0.7500 0.9214
Li ×4 at 0.7427 0.9939 0.7286
Cu ×2 at 0.2673 0.2500 0.6898
As ×2 at 0.2091 0.7500 0.5864
C ×2 at 0.0890 0.2500 0.9868
O ×2 at 0.8894 0.7500 0.8616
O ×2 at 0.3034 0.2500 0.9275
O ×2 at 0.8562 0.2500 0.8981
O ×4 at 0.3363 0.9514 0.7107
O ×2 at 0.8708 0.7500 0.5470
O ×2 at 0.6981 0.2500 0.5887
Volume 133.5 Å³ per formula unit, formation energy -2261 kJ/mol

### CAsF3
Space group P4_2/nmc (No. 137), 40 atoms in the conventional cell, origin choice 2
Cell: a = 10.332 Å, c = 6.236 Å
As ×8 at 0.7500 0.4078 0.8184
C ×8 at 0.7500 0.5150 0.5485
F ×16 at 0.5917 0.6454 0.0448
F ×8 at 0.5525 0.2500 0.1348
Volume 83.2 Å³ per formula unit, formation energy -622 kJ/mol

### C18AsF17
Space group Pbcn (No. 60), 144 atoms in the conventional cell
Cell: a = 8.697 Å, b = 11.102 Å, c = 18.132 Å
As ×4 at 0.5000 0.6304 0.2500
C ×8 at 0.5269 0.8656 0.3144
C ×8 at 0.5290 0.6222 0.5798
C ×8 at 0.0107 0.9382 0.1440
C ×8 at 0.7171 0.5314 0.0535
C ×4 at 0.5000 0.0528 0.2500
C ×8 at 0.6760 0.5899 0.1181
C ×8 at 0.8563 0.9246 0.0349
C ×8 at 0.5622 0.5445 0.1640
C ×4 at 0.5000 0.8015 0.2500
C ×8 at 0.5262 0.9903 0.3150
F ×8 at 0.7451 0.6936 0.1340
F ×4 at 0.5000 0.1713 0.2500
F ×8 at 0.0426 0.7778 0.0603
F ×8 at 0.6800 0.6312 0.4730
F ×8 at 0.5518 0.8078 0.3775
F ×8 at 0.6936 0.6297 0.2832
F ×8 at 0.8802 0.8915 0.3135
F ×8 at 0.9499 0.5495 0.3773
F ×8 at 0.8211 0.5780 0.0086
Volume 437.7 Å³ per formula unit, formation energy -2900 kJ/mol

### CH3AsF9NO
Space group P-1 (No. 2), 32 atoms in the conventional cell
Cell: a = 5.003 Å, b = 8.255 Å, c = 8.751 Å, α = 90.31 °, β = 95.83 °, γ = 102.57 °
As ×2 at 0.9762 0.7528 0.6603
H ×2 at 0.3526 0.7146 0.3679
H ×2 at 0.6051 0.8652 0.3124
H ×2 at 0.5504 0.5350 0.2909
C ×2 at 0.3025 0.7683 0.1353
N ×2 at 0.4765 0.7514 0.2810
O ×2 at 0.6452 0.6422 0.2562
F ×2 at 0.1104 0.7597 0.4850
F ×2 at 0.1998 0.9400 0.7153
F ×2 at 0.7518 0.5648 0.6025
F ×2 at 0.7360 0.8561 0.5793
F ×2 at 0.2183 0.6479 0.7327
F ×2 at 0.8424 0.7461 0.8320
F ×2 at 0.4651 0.8200 0.0297
F ×2 at 0.1566 0.8773 0.1628
F ×2 at 0.1445 0.6230 0.0969
Volume 175.4 Å³ per formula unit, formation energy -2534 kJ/mol

### CH3AsF6O2
Space group Pbca (No. 61), 104 atoms in the conventional cell
Cell: a = 8.141 Å, b = 9.463 Å, c = 14.905 Å
As ×8 at 0.3466 0.4575 0.1427
H ×8 at 0.3487 0.7517 0.4866
H ×8 at 0.3612 0.5445 0.3484
H ×8 at 0.2091 0.7250 0.3118
C ×8 at 0.3233 0.7020 0.4229
O ×8 at 0.2335 0.7716 0.3690
O ×8 at 0.3855 0.5819 0.4087
F ×8 at 0.2805 0.5982 0.0807
F ×8 at 0.3938 0.3640 0.0471
F ×8 at 0.4122 0.3171 0.2079
F ×8 at 0.3049 0.5525 0.2416
F ×8 at 0.5420 0.5255 0.1447
F ×8 at 0.1515 0.3911 0.1446
Volume 143.5 Å³ per formula unit, formation energy -2152 kJ/mol

### C2H5AsF6O2
Space group P2_1/c (No. 14), 64 atoms in the conventional cell
Cell: a = 5.259 Å, b = 11.935 Å, c = 10.923 Å, β = 96.49 °
As ×4 at 0.8804 0.7125 0.4249
H ×4 at 0.7085 0.1099 0.7703
H ×4 at 0.3171 0.6361 0.2022
H ×4 at 0.6129 0.9078 0.1121
H ×4 at 0.8261 0.0366 0.4077
H ×4 at 0.5970 0.1358 0.4521
C ×4 at 0.3426 0.5859 0.1219
C ×4 at 0.4471 0.9491 0.2506
O ×4 at 0.3741 0.4603 0.3169
O ×4 at 0.5555 0.9927 0.6533
F ×4 at 0.8277 0.8460 0.4757
F ×4 at 0.6785 0.7607 0.7929
F ×4 at 0.6135 0.8325 0.9955
F ×4 at 0.1383 0.7420 0.8558
F ×4 at 0.0802 0.0778 0.1240
F ×4 at 0.0713 0.6847 0.5599
Volume 170.3 Å³ per formula unit, formation energy -2175 kJ/mol

### C2H5AsF6O2
Space group P2_1/c (No. 14), 64 atoms in the conventional cell
Cell: a = 6.459 Å, b = 11.086 Å, c = 9.761 Å, β = 108.41 °
As ×4 at 0.8391 0.0987 0.1953
H ×4 at 0.5017 0.8151 0.5603
H ×4 at 0.8444 0.8499 0.4469
H ×4 at 0.6888 0.7130 0.4479
H ×4 at 0.3517 0.9494 0.3474
H ×4 at 0.3051 0.9220 0.1479
C ×4 at 0.6903 0.8106 0.4452
C ×4 at 0.3948 0.9060 0.2603
O ×4 at 0.5504 0.8353 0.2858
O ×4 at 0.6060 0.8671 0.5371
F ×4 at 0.0706 0.1028 0.1456
F ×4 at 0.6029 0.0966 0.2447
F ×4 at 0.9186 0.2274 0.2976
F ×4 at 0.9670 0.0093 0.3412
F ×4 at 0.7065 0.1898 0.0484
F ×4 at 0.7479 0.9739 0.0895
Volume 165.8 Å³ per formula unit, formation energy -2081 kJ/mol

* * *

# Crystal structure (±0.03 eV per atom)

### C4AsN2F17
Space group P-1 (No. 2), 48 atoms in the conventional cell
Cell: a = 7.610 Å, b = 8.488 Å, c = 9.387 Å, α = 101.33 °, β = 91.36 °, γ = 90.12 °
As ×2 at 0.7181 0.7232 0.2519; neighbours 6 F at 1.71–1.74 Å
C ×2 at 0.7735 0.0278 0.6823; neighbours 3 F at 1.30 Å, 1 N at 1.51 Å
C ×2 at 0.7710 0.3059 0.8291; neighbours 1 F at 1.28 Å, 2 N at 1.31–1.34 Å
C ×2 at 0.7343 0.5387 0.7137; neighbours 3 F at 1.30–1.32 Å, 1 N at 1.46 Å
C ×2 at 0.7477 0.0902 0.9613; neighbours 3 F at 1.30 Å, 1 N at 1.51 Å
N ×2 at 0.7557 0.1504 0.8210; neighbours 3 C at 1.31–1.51 Å
N ×2 at 0.7933 0.3747 0.7138; neighbours 2 C at 1.34–1.46 Å
F ×2 at 0.5372 0.7285 0.3619; neighbours 1 As at 1.74 Å
F ×2 at 0.1477 0.2064 0.6000; neighbours 1 As at 1.71 Å
F ×2 at 0.8952 0.7177 0.1374; neighbours 1 As at 1.74 Å
F ×2 at 0.4186 0.3458 0.8967; neighbours 1 As at 1.73 Å
F ×2 at 0.6759 0.9174 0.2327; neighbours 1 As at 1.72 Å
F ×2 at 0.7618 0.5292 0.2674; neighbours 1 As at 1.71 Å
F ×2 at 0.7777 0.0992 0.5721; neighbours 1 C at 1.30 Å
F ×2 at 0.6395 0.9292 0.6691; neighbours 1 C at 1.31 Å
F ×2 at 0.0794 0.0489 0.3048; neighbours 1 C at 1.31 Å
F ×2 at 0.7796 0.3952 0.9558; neighbours 1 C at 1.28 Å
F ×2 at 0.7019 0.5490 0.5788; neighbours 1 C at 1.30 Å
F ×2 at 0.5964 0.5827 0.7923; neighbours 1 C at 1.31 Å
F ×2 at 0.1298 0.3693 0.2321; neighbours 1 C at 1.32 Å
F ×2 at 0.6085 0.1483 0.0307; neighbours 1 C at 1.30 Å
F ×2 at 0.1101 0.8630 0.9603; neighbours 1 C at 1.31 Å
F ×2 at 0.7403 0.9335 0.9290; neighbours 1 C at 1.31 Å
F ×2 at 0.7257 0.2516 0.3376
Volume 297.2 Å³ per formula unit, formation energy -35.63 eV per formula unit